MnNb2S4 polymorphs (computed, from a machine-learned potential, ±5 kJ/mol)

a) Pnma, 125.7 Å³ per formula unit, relative energy 0.0 kJ/mol; a = 8.791 Å, b = 3.396 Å, c = 16.844 Å
   Mn (0.829, 0.750, 0.715): 5 S at 2.43–2.84 Å
   Nb (0.621, 0.750, 0.972): 6 S at 2.47–2.60 Å, 2 Nb at 2.89 Å
   Nb (0.994, 0.750, 0.075): 6 S at 2.49–2.52 Å
   S (0.831, 0.750, 0.863): 1 Mn at 2.49 Å, 3 Nb at 2.52–2.60 Å
   S (0.869, 0.750, 0.207): 2 Mn at 2.43 Å, 1 Nb at 2.49 Å
   S (0.514, 0.750, 0.108): 3 Nb at 2.47 Å, 2 Mn at 2.84 Å
   S (0.694, 0.750, 0.530): 5 Nb at 2.49–2.55 Å
b) P-3m1, 143.0 Å³ per formula unit, relative energy 207.4 kJ/mol; a = 3.584 Å, c = 12.850 Å
   Mn (0.000, 0.000, 0.000): 6 S at 2.51 Å
   Nb (0.333, 0.667, 0.292): 4 S at 2.34–2.39 Å
   S (0.333, 0.667, 0.110): 1 Nb at 2.34 Å, 3 Mn at 2.51 Å
   S (0.333, 0.667, 0.615): 3 Nb at 2.39 Å
c) Pnma, 117.8 Å³ per formula unit, relative energy 12.5 kJ/mol; a = 10.728 Å, b = 3.343 Å, c = 13.140 Å
   Mn (0.270, 0.750, 0.340): 7 S at 2.56–2.82 Å
   Nb (0.040, 0.750, 0.584): 6 S at 2.50–2.56 Å, 2 Nb at 2.89 Å
   Nb (0.119, 0.750, 0.102): 7 S at 2.54–2.63 Å
   S (0.325, 0.750, 0.995): 4 Nb at 2.50–2.63 Å, 2 Mn at 2.82 Å
   S (0.239, 0.750, 0.690): 3 Nb at 2.54–2.56 Å, 2 Mn at 2.58 Å
   S (0.058, 0.750, 0.914): 3 Nb at 2.54–2.56 Å, 2 Mn at 2.67 Å
   S (0.039, 0.750, 0.291): 3 Nb at 2.50–2.62 Å, 1 Mn at 2.56 Å

* * *

MnNi polymorphs (±1.3 kJ/mol)

1) Pm-3m, 25.1 Å³ per formula unit, relative energy 0.0 kJ/mol; a = 2.926 Å
   Mn (0.500, 0.500, 0.500): 8 Ni at 2.53 Å, 6 Mn at 2.93 Å
   Ni (0.000, 0.000, 0.000): 8 Mn at 2.53 Å, 6 Ni at 2.93 Å

2) R-3m, 24.7 Å³ per formula unit, relative energy 34.8 kJ/mol; a = 2.650 Å, c = 12.194 Å
   Mn (0.333, 0.667, 0.667): 6 Ni at 2.54 Å, 6 Mn at 2.65 Å
   Ni (0.667, 0.333, 0.833): 6 Mn at 2.54 Å, 6 Ni at 2.65 Å